Crystal structures (calculated, ±0.05 eV/atom)

Ca3Ir2Ga3
Space group Pnma (No. 62), 32 atoms in the conventional cell
Cell: a = 8.153 Å, b = 14.720 Å, c = 5.757 Å
Ca ×8; neighbours 7 Ga at 3.09–3.45 Å, 4 Ir at 3.09–3.46 Å, 7 Ca at 3.52–4.38 Å
Ca ×4; neighbours 5 Ga at 2.92–3.40 Å, 4 Ir at 3.19–3.37 Å, 8 Ca at 3.74–4.35 Å
Ga ×4; neighbours 2 Ir at 2.49 Å, 7 Ca at 2.92–3.40 Å
Ga ×8; neighbours 3 Ir at 2.47–2.50 Å, 6 Ca at 3.09–3.45 Å
Ir ×8; neighbours 4 Ga at 2.47–2.50 Å, 6 Ca at 3.09–3.46 Å
Volume 172.7 Å³ per formula unit, formation energy -0.578 eV/atom

MgMoW2Se4S2
Space group P1 (No. 1), 10 atoms in the conventional cell
Cell: a = 3.235 Å, b = 3.235 Å, c = 32.924 Å, α = 87.98 °, β = 87.69 °, γ = 60.00 °
Mg ×1; neighbours 1 S at 2.74 Å, 1 Se at 2.83 Å
Mo ×1; neighbours 6 Se at 2.51 Å
W ×1; neighbours 6 Se at 2.52 Å
W ×1; neighbours 6 S at 2.42 Å
Se ×1; neighbours 3 Mo at 2.51 Å
Se ×1; neighbours 3 W at 2.52 Å
Se ×1; neighbours 3 Mo at 2.52 Å, 1 Mg at 2.83 Å
Se ×1; neighbours 3 W at 2.52 Å
S ×1; neighbours 3 W at 2.42 Å
S ×1; neighbours 3 W at 2.42 Å, 1 Mg at 2.74 Å
Volume 298.1 Å³ per formula unit, formation energy -0.639 eV/atom

MgCo5Fe3O16
Space group Cm (No. 8), 50 atoms in the conventional cell
Cell: a = 9.621 Å, b = 5.656 Å, c = 9.666 Å, β = 108.61 °
Mg ×2; neighbours 6 O at 1.94–2.54 Å
Fe ×2; neighbours 6 O at 1.83–2.40 Å
Fe ×4; neighbours 6 O at 1.85–1.90 Å
Co ×4; neighbours 6 O at 1.68–1.97 Å
Co ×2; neighbours 6 O at 1.89–1.93 Å
Co ×2; neighbours 6 O at 1.89–1.95 Å
Co ×2; neighbours 6 O at 1.81–2.37 Å
O ×4; neighbours 1 Fe at 1.87 Å, 2 Co at 1.89–1.92 Å, 1 Mg at 2.14 Å
O ×2; neighbours 2 Co at 1.82 Å
O ×2; neighbours 2 Co at 1.89 Å, 1 Fe at 1.90 Å
O ×2; neighbours 2 Co at 1.86 Å, 1 Mg at 1.94 Å
O ×2; neighbours 3 Fe at 1.90–2.15 Å, 1 Co at 1.93 Å
O ×4; neighbours 1 Co at 1.68 Å, 1 Mg at 2.02 Å
O ×2; neighbours 3 Co at 1.81–1.92 Å
O ×2; neighbours 2 Fe at 1.85 Å, 1 Co at 1.89 Å
O ×4; neighbours 2 Fe at 1.89–2.40 Å, 3 Co at 1.92–2.37 Å
O ×2; neighbours 2 Fe at 1.88 Å, 1 Co at 1.89 Å, 1 Mg at 2.54 Å
O ×4; neighbours 2 Co at 1.82–1.97 Å, 1 Fe at 1.83 Å
O ×2; neighbours 2 Fe at 1.90 Å, 2 Co at 1.93–2.18 Å
Volume 249.2 Å³ per formula unit, formation energy -1.146 eV/atom

MgCeAu2
Space group Fm-3m (No. 225), 16 atoms in the conventional cell
Cell: a = 7.033 Å
Ce ×4; neighbours 8 Au at 3.05 Å, 6 Mg at 3.52 Å, 12 Ce at 4.97 Å
Mg ×4; neighbours 8 Au at 3.05 Å, 6 Ce at 3.52 Å
Au ×8; neighbours 4 Mg at 3.05 Å, 4 Ce at 3.05 Å
Volume 87.0 Å³ per formula unit, formation energy -0.652 eV/atom
Same arrangement of atoms: PmAgAu2, PaNi2Ge

Ac3Br
Space group P2_1/m (No. 11), 8 atoms in the conventional cell
Cell: a = 6.627 Å, b = 6.181 Å, c = 8.151 Å, β = 109.14 °
Ac ×2; neighbours 3 Br at 3.14–3.24 Å
Ac ×2; neighbours 2 Br at 3.25–3.38 Å
Ac ×2; neighbours 1 Br at 3.24 Å
Br ×2; neighbours 6 Ac at 3.14–3.38 Å
Volume 157.7 Å³ per formula unit, formation energy -0.557 eV/atom

Mg6CrAl
Space group Amm2 (No. 38), 16 atoms in the conventional cell
Cell: a = 4.911 Å, b = 6.198 Å, c = 10.719 Å
Mg ×4; neighbours 2 Al at 2.98–3.21 Å, 8 Mg at 3.02–3.18 Å, 2 Cr at 3.03 Å
Mg ×2; neighbours 10 Mg at 3.03–3.11 Å, 2 Al at 3.10 Å
Mg ×4; neighbours 2 Cr at 3.02–3.18 Å, 2 Al at 3.05 Å, 8 Mg at 3.05–3.14 Å
Mg ×2; neighbours 10 Mg at 3.03–3.10 Å, 2 Cr at 3.10 Å
Al ×2; neighbours 2 Cr at 2.95 Å, 10 Mg at 2.98–3.21 Å
Cr ×2; neighbours 2 Al at 2.95 Å, 10 Mg at 3.02–3.18 Å
Volume 163.1 Å³ per formula unit, formation energy 0.111 eV/atom